# Isostructural KrRF7, R = As, Sb and Bi, P2_1/c (No. 14) (calculated, ±0.03 eV/atom)

KrAsF7: a 5.113 Å; b 10.151 Å; c 10.498 Å; β 95.2 °; R–F distance 1.70 Å; formation energy from the elements -1.496 eV/atom. KrSbF7: a 5.209 Å; b 10.486 Å; c 10.707 Å; β 95.1 °; R–F distance 1.86 Å; formation energy from the elements -1.581 eV/atom. KrBiF7: a 5.259 Å; b 10.597 Å; c 10.947 Å; β 95.1 °; R–F distance 1.96 Å; formation energy from the elements -1.156 eV/atom.